## Relaxed crystal structures (calculated, ±0.07 eV/atom)

### Pr2Mo15O28
Space group P1 (No. 1), 45 atoms in the conventional cell
Cell: a = 7.453 Å, b = 7.477 Å, c = 9.091 Å, α = 90.08 °, β = 90.06 °, γ = 96.50 °
Pr ×1 at 0.9672 0.0123 0.5093
Pr ×1 at 0.5003 0.4991 0.9923
Mo ×1 at 0.1785 0.0000 0.8699
Mo ×1 at 0.7641 0.0866 0.1217
Mo ×1 at 0.9109 0.2300 0.8765
Mo ×1 at 0.1201 0.1982 0.1193
Mo ×1 at 0.4789 0.3253 0.3857
Mo ×1 at 0.3041 0.3905 0.6256
Mo ×1 at 0.8644 0.4724 0.3798
Mo ×1 at 0.6660 0.5014 0.6151
Mo ×1 at 0.2633 0.5942 0.3823
Mo ×1 at 0.6253 0.6897 0.3756
Mo ×1 at 0.0311 0.6382 0.8763
Mo ×1 at 0.4262 0.7581 0.6163
Mo ×1 at 0.9982 0.8351 0.1246
Mo ×1 at 0.8047 0.8784 0.8800
Mo ×1 at 0.3577 0.9679 0.1242
O ×1 at 0.1528 0.9990 0.2676
O ×1 at 0.7754 0.0815 0.7380
O ×1 at 0.5266 0.1165 0.2431
O ×1 at 0.3101 0.1771 0.4963
O ×1 at 0.3432 0.1872 0.9909
O ×1 at 0.9174 0.2447 0.2596
O ×1 at 0.1213 0.2012 0.7357
O ×1 at 0.7084 0.2786 0.4899
O ×1 at 0.7123 0.2856 0.9991
O ×1 at 0.4962 0.3498 0.7526
O ×1 at 0.2982 0.3857 0.2391
O ×1 at 0.8769 0.4690 0.7591
O ×1 at 0.0842 0.4127 0.9872
O ×1 at 0.0834 0.4259 0.4971
O ×1 at 0.6552 0.4770 0.2384
O ×1 at 0.2500 0.5908 0.7529
O ×1 at 0.8119 0.6573 0.0133
O ×1 at 0.8422 0.6932 0.5100
O ×1 at 0.0354 0.6265 0.2568
O ×1 at 0.6155 0.6966 0.7660
O ×1 at 0.4179 0.7404 0.2405
O ×1 at 0.0047 0.8417 0.7341
O ×1 at 0.2279 0.7672 0.0021
O ×1 at 0.2120 0.7945 0.4989
O ×1 at 0.8016 0.8853 0.2660
O ×1 at 0.5910 0.9045 0.5060
O ×1 at 0.5887 0.9197 0.0117
O ×1 at 0.3672 0.9507 0.7500
Volume 503.4 Å³ per formula unit, formation energy -2.118 eV/atom

### BaSi2
Space group I4/mmm (No. 139), 6 atoms in the conventional cell
Cell: a = 4.811 Å, c = 8.877 Å
Ba ×2 at 0.5000 0.5000 0.5000
Si ×4 at 0.5000 0.5000 0.1209
Volume 102.7 Å³ per formula unit, formation energy 0.083 eV/atom

### Rb4MgCo2O6
Space group P1 (No. 1), 13 atoms in the conventional cell
Cell: a = 6.105 Å, b = 6.131 Å, c = 7.072 Å, α = 83.34 °, β = 73.83 °, γ = 67.09 °
Rb ×1 at 0.7637 0.8529 0.3715
Rb ×1 at 0.5093 0.2832 0.7781
Rb ×1 at 0.3667 0.6061 0.3253
Rb ×1 at 0.0798 0.2217 0.6156
Mg ×1 at 0.5859 0.7617 0.8685
Co ×1 at 0.9638 0.3046 0.1118
Co ×1 at 0.1178 0.7811 0.8921
O ×1 at 0.8681 0.8631 0.7737
O ×1 at 0.7408 0.4443 0.9670
O ×1 at 0.8188 0.2763 0.3628
O ×1 at 0.4091 0.7530 0.6791
O ×1 at 0.2289 0.9902 0.0170
O ×1 at 0.1202 0.5417 0.0709
Volume 234.2 Å³ per formula unit, formation energy -1.520 eV/atom

### CdTa2O6
Space group Pbcn (No. 60), 36 atoms in the conventional cell
Cell: a = 14.754 Å, b = 5.841 Å, c = 5.132 Å
Ta ×8 at 0.6653 0.8238 0.2311
Cd ×4 at 0.0000 0.8104 0.2500
O ×8 at 0.5865 0.6170 0.1052
O ×8 at 0.8968 0.5910 0.0476
O ×8 at 0.7561 0.6295 0.4045
Volume 110.6 Å³ per formula unit, formation energy -2.752 eV/atom

### Li2MnF5
Space group P2_1/c (No. 14), 32 atoms in the conventional cell
Cell: a = 7.700 Å, b = 6.592 Å, c = 10.845 Å, β = 134.65 °
Li ×4 at 0.2858 0.0157 0.2379
Li ×4 at 0.6225 0.9898 0.2310
Mn ×4 at 0.1551 0.7396 0.9028
F ×4 at 0.3882 0.9405 0.6107
F ×4 at 0.2755 0.9372 0.0670
F ×4 at 0.0630 0.9775 0.2602
F ×4 at 0.8686 0.7120 0.8506
F ×4 at 0.3643 0.8072 0.8812
Volume 97.9 Å³ per formula unit, formation energy -2.930 eV/atom

### Tb3SbO7
Space group Cmcm (No. 63), 44 atoms in the conventional cell
Cell: a = 7.414 Å, b = 10.525 Å, c = 7.486 Å
Tb ×8 at 0.7346 0.7659 0.2500
Tb ×4 at 0.0000 0.0000 0.0000
Sb ×4 at 0.5000 0.0000 0.5000
O ×4 at 0.0000 0.5652 0.7500
O ×4 at 0.0000 0.8640 0.7500
O ×16 at 0.6951 0.8759 0.5292
O ×4 at 0.0000 0.8705 0.2500
Volume 146.1 Å³ per formula unit, formation energy -3.287 eV/atom

### ThRu2P2
Space group Pnma (No. 62), 20 atoms in the conventional cell
Cell: a = 7.502 Å, b = 4.133 Å, c = 10.434 Å
Th ×4 at 0.2678 0.7500 0.1685
P ×4 at 0.0951 0.7500 0.4698
P ×4 at 0.5305 0.7500 0.6604
Ru ×4 at 0.1102 0.2500 0.9510
Ru ×4 at 0.8671 0.7500 0.6327
Volume 80.9 Å³ per formula unit, formation energy -1.066 eV/atom

### Ca2NiBiO6
Space group Fm-3m (No. 225), 40 atoms in the conventional cell
Cell: a = 7.849 Å
Ca ×8 at 0.2500 0.2500 0.7500
Ni ×4 at 0.5000 0.5000 0.0000
Bi ×4 at 0.5000 0.5000 0.5000
O ×24 at 0.7600 0.0000 0.0000
Volume 120.9 Å³ per formula unit, formation energy -1.782 eV/atom
Same arrangement of atoms: Ba2LaUO6, Sr2HfZrO6, Cs2TlHgBr6, K2TlPdF6